Relaxed crystal structures (calculated, from a machine-learned potential, ±1.2 kcal/mol per atom)

Ba6MgIr6O18
Space group Cm (No. 8), 62 atoms in the conventional cell
Cell: a = 9.971 Å, b = 5.586 Å, c = 14.831 Å, β = 94.00 °
Ba ×2 at 0.5026 0.5000 0.2558; neighbours 12 O at 2.66–3.22 Å
Ba ×2 at 0.9673 0.0000 0.7596; neighbours 11 O at 2.50–3.27 Å
Ba ×2 at 0.8282 0.5000 0.0968; neighbours 12 O at 2.73–3.45 Å
Ba ×2 at 0.8512 0.5000 0.3948; neighbours 12 O at 2.62–3.59 Å
Ba ×2 at 0.6383 0.0000 0.9298; neighbours 12 O at 2.62–3.38 Å
Ba ×2 at 0.7232 0.0000 0.5476; neighbours 11 O at 2.41–3.23 Å
Mg ×2 at 0.6088 0.0000 0.7053; neighbours 5 O at 1.87–2.27 Å
Ir ×2 at 0.9792 0.0000 0.0036; neighbours 6 O at 1.99–2.06 Å
Ir ×2 at 0.5336 0.5000 0.5056; neighbours 6 O at 1.99–2.15 Å
Ir ×2 at 0.7984 0.5000 0.8488; neighbours 6 O at 2.01–2.11 Å
Ir ×2 at 0.8440 0.5000 0.6595; neighbours 6 O at 1.98–2.16 Å
Ir ×2 at 0.6647 0.0000 0.1570; neighbours 6 O at 2.01–2.06 Å
Ir ×2 at 0.6731 0.0000 0.3407; neighbours 6 O at 2.01–2.07 Å
O ×4 at 0.9892 0.2605 0.6057; neighbours 2 Ir at 2.15–2.16 Å, 1 Mg at 2.27 Å, 4 Ba at 2.73–3.59 Å
O ×2 at 0.6130 0.5000 0.9041; neighbours 2 Ir at 2.06–2.07 Å, 4 Ba at 2.50–3.45 Å
O ×4 at 0.5816 0.2512 0.4145; neighbours 2 Ir at 2.02–2.03 Å, 4 Ba at 2.69–3.06 Å
O ×2 at 0.8485 0.0000 0.1019; neighbours 2 Ir at 2.02–2.06 Å, 4 Ba at 2.66–3.19 Å
O ×4 at 0.8650 0.7485 0.9417; neighbours 2 Ir at 1.99–2.03 Å, 4 Ba at 2.66–3.27 Å
O ×4 at 0.5900 0.7437 0.0719; neighbours 2 Ir at 1.99–2.02 Å, 4 Ba at 2.62–3.22 Å
O ×2 at 0.7285 0.5000 0.5455; neighbours 2 Ir at 1.98 Å, 3 Ba at 2.62–2.79 Å
O ×2 at 0.8545 0.0000 0.4171; neighbours 2 Ir at 2.07–2.14 Å, 4 Ba at 2.41–2.90 Å
O ×4 at 0.7429 0.2293 0.2508; neighbours 2 Ir at 2.01 Å, 4 Ba at 2.77–2.92 Å
O ×4 at 0.7365 0.2686 0.7412; neighbours 1 Mg at 2.02 Å, 2 Ir at 2.11 Å, 4 Ba at 2.74–3.38 Å
O ×2 at 0.5170 0.0000 0.2445; neighbours 2 Ir at 2.03 Å, 4 Ba at 2.79–2.87 Å
O ×2 at 0.9658 0.5000 0.7803; neighbours 1 Mg at 1.87 Å, 2 Ir at 2.01–2.09 Å, 3 Ba at 2.71–2.81 Å
Volume 412.0 Å³ per formula unit, formation energy -1261 kcal/mol

CaMg2Ce
Space group Fm-3m (No. 225), 16 atoms in the conventional cell
Cell: a = 7.843 Å
Ca ×4 at 0.0000 0.0000 0.0000; neighbours 8 Mg at 3.40 Å, 6 Ce at 3.92 Å
Ce ×4 at 0.0000 0.5000 0.0000; neighbours 8 Mg at 3.40 Å, 6 Ca at 3.92 Å
Mg ×8 at 0.2500 0.7500 0.7500; neighbours 4 Ce at 3.40 Å, 4 Ca at 3.40 Å
Volume 120.6 Å³ per formula unit, formation energy -8 kcal/mol
Same arrangement of atoms: PmNdTl2, ZrNi2Sn, SrEuIn2, Mg2YHo

Li3SnP6O18
Space group P1 (No. 1), 28 atoms in the conventional cell
Cell: a = 7.137 Å, b = 7.293 Å, c = 7.479 Å, α = 109.16 °, β = 99.11 °, γ = 110.70 °
Li ×1 at 0.5044 0.0050 0.4665; neighbours 5 O at 2.03–2.24 Å
Li ×1 at 0.6720 0.8417 0.1684; neighbours 4 O at 1.89–2.03 Å
Li ×1 at 0.6216 0.4435 0.8502; neighbours 5 O at 2.05–2.31 Å
Sn ×1 at 0.1920 0.0552 0.9635; neighbours 5 O at 2.03–2.24 Å
P ×1 at 0.0125 0.6753 0.2366; neighbours 4 O at 1.46–1.64 Å
P ×1 at 0.3360 0.6818 0.7670; neighbours 4 O at 1.47–1.61 Å
P ×1 at 0.7990 0.7476 0.5232; neighbours 4 O at 1.47–1.60 Å
P ×1 at 0.6771 0.3169 0.2347; neighbours 4 O at 1.47–1.60 Å
P ×1 at 0.9960 0.3172 0.7469; neighbours 4 O at 1.46–1.59 Å
P ×1 at 0.2254 0.2770 0.4664; neighbours 4 O at 1.48–1.60 Å
O ×1 at 0.1473 0.1834 0.2446; neighbours 1 P at 1.49 Å, 1 Sn at 2.13 Å
O ×1 at 0.0177 0.2097 0.5328; neighbours 2 P at 1.59 Å
O ×1 at 0.6374 0.1124 0.2526; neighbours 1 P at 1.47 Å, 2 Li at 1.98–2.20 Å
O ×1 at 0.3508 0.8943 0.7754; neighbours 1 P at 1.50 Å, 1 Sn at 2.24 Å
O ×1 at 0.8618 0.6970 0.0921; neighbours 1 P at 1.49 Å, 2 Li at 2.03–2.05 Å
O ×1 at 0.2348 0.7459 0.2478; neighbours 1 P at 1.46 Å, 1 Li at 2.09 Å
O ×1 at 0.2999 0.5314 0.5420; neighbours 2 P at 1.60 Å
O ×1 at 0.6984 0.4904 0.4441; neighbours 2 P at 1.60 Å
O ×1 at 0.0050 0.7943 0.4565; neighbours 2 P at 1.59–1.61 Å
O ×1 at 0.6552 0.8127 0.4231; neighbours 1 P at 1.47 Å, 2 Li at 2.00–2.03 Å
O ×1 at 0.7746 0.2585 0.7360; neighbours 1 P at 1.46 Å, 2 Li at 2.08–2.24 Å
O ×1 at 0.3838 0.2288 0.5693; neighbours 1 P at 1.48 Å, 2 Li at 2.09–2.14 Å
O ×1 at 0.5019 0.6688 0.8995; neighbours 1 P at 1.47 Å, 2 Li at 1.89–2.06 Å
O ×1 at 0.5104 0.3078 0.0736; neighbours 1 P at 1.52 Å, 1 Sn at 2.17 Å, 1 Li at 2.31 Å
O ×1 at 0.1353 0.2793 0.8909; neighbours 1 P at 1.51 Å, 1 Sn at 2.03 Å
O ×1 at 0.9010 0.4254 0.2097; neighbours 2 P at 1.59–1.64 Å
O ×1 at 0.1110 0.5659 0.7932; neighbours 2 P at 1.59–1.61 Å
O ×1 at 0.8749 0.8417 0.7460; neighbours 1 P at 1.50 Å, 1 Sn at 2.21 Å
Volume 327.0 Å³ per formula unit, formation energy -1531 kcal/mol

Li2MnO2F
Space group P1 (No. 1), 12 atoms in the conventional cell
Cell: a = 4.948 Å, b = 5.028 Å, c = 5.109 Å, α = 100.64 °, β = 101.99 °, γ = 117.95 °
Li ×1 at 0.4226 0.5835 0.5089; neighbours 4 O at 2.01–2.10 Å, 2 F at 2.04–2.09 Å
Li ×1 at 0.7440 0.2824 0.5083; neighbours 4 O at 2.01–2.09 Å, 2 F at 2.15–2.26 Å
Li ×1 at 0.6035 0.4184 0.0011; neighbours 4 O at 1.93–2.43 Å, 2 F at 1.98–2.03 Å
Li ×1 at 0.2497 0.7615 0.0127; neighbours 4 O at 1.97–2.23 Å, 2 F at 2.01–2.06 Å
Mn ×1 at 0.1095 0.9039 0.5090; neighbours 4 O at 1.90–2.04 Å, 2 F at 2.07–2.25 Å
Mn ×1 at 0.9215 0.0993 0.0078; neighbours 4 O at 1.89–1.95 Å, 2 F at 2.18–2.21 Å
O ×1 at 0.8773 0.7317 0.7484; neighbours 2 Mn at 1.90–1.95 Å, 4 Li at 1.97–2.34 Å
O ×1 at 0.9924 0.4765 0.2488; neighbours 2 Mn at 1.89–2.04 Å, 4 Li at 1.93–2.17 Å
O ×1 at 0.2902 0.1373 0.2738; neighbours 2 Mn at 1.90–1.94 Å, 4 Li at 2.00–2.43 Å
O ×1 at 0.5237 0.0224 0.7574; neighbours 2 Mn at 1.91 Å, 4 Li at 1.95–2.23 Å
F ×1 at 0.6703 0.8178 0.2600; neighbours 4 Li at 2.03–2.26 Å, 2 Mn at 2.07–2.21 Å
F ×1 at 0.1977 0.3677 0.7682; neighbours 4 Li at 1.98–2.15 Å, 2 Mn at 2.18–2.25 Å
Volume 51.9 Å³ per formula unit, formation energy -335 kcal/mol

---

### Mg16ScAl12
Space group R3m (No. 160), 87 atoms in the conventional cell
Cell: a = 14.980 Å, c = 8.846 Å
Mg ×9 at 0.4419 0.5581 0.1632; neighbours 5 Al at 2.82–3.09 Å, 1 Sc at 3.03 Å, 7 Mg at 3.12–3.42 Å
Mg ×3 at 0.3333 0.6667 0.6688; neighbours 3 Mg at 3.13 Å, 12 Al at 3.16–3.22 Å, 1 Sc at 3.24 Å
Mg ×9 at 0.5328 0.4672 0.7828; neighbours 5 Al at 2.83–3.18 Å, 7 Mg at 3.03–3.22 Å, 1 Sc at 3.55 Å
Mg ×9 at 0.7802 0.2198 0.2167; neighbours 7 Mg at 3.03–3.52 Å, 6 Al at 3.05–3.09 Å
Mg ×18 at 0.6994 0.0061 0.6943; neighbours 5 Al at 2.92–3.26 Å, 8 Mg at 3.03–3.52 Å
Sc ×3 at 0.3333 0.6667 0.0356; neighbours 7 Mg at 3.03–3.55 Å, 9 Al at 3.15–3.23 Å
Al ×9 at 0.8784 0.1216 0.9316; neighbours 3 Al at 2.68–2.76 Å, 8 Mg at 2.82–3.22 Å
Al ×9 at 0.9391 0.0609 0.6869; neighbours 3 Al at 2.68–2.74 Å, 8 Mg at 2.83–3.26 Å, 1 Sc at 3.23 Å
Al ×18 at 0.6682 0.1535 0.5198; neighbours 3 Al at 2.67–2.76 Å, 7 Mg at 2.92–3.18 Å, 1 Sc at 3.15 Å
Volume 573.0 Å³ per formula unit, formation energy -42 kcal/mol

---

### Ce5Ge4
Space group Pnma (No. 62), 36 atoms in the conventional cell
Cell: a = 7.919 Å, b = 15.172 Å, c = 8.009 Å
Ce ×8 at 0.1180 0.3854 0.6617; neighbours 6 Ge at 2.97–3.21 Å, 11 Ce at 3.56–4.72 Å
Ce ×8 at 0.9759 0.3988 0.1800; neighbours 7 Ge at 3.05–3.75 Å, 11 Ce at 3.59–4.59 Å
Ce ×4 at 0.2888 0.2500 0.9973; neighbours 6 Ge at 3.10–3.27 Å, 8 Ce at 3.56–3.74 Å
Ge ×8 at 0.2213 0.5448 0.4695; neighbours 8 Ce at 2.97–3.75 Å
Ge ×4 at 0.9121 0.2500 0.8920; neighbours 1 Ge at 2.66 Å, 8 Ce at 3.10–3.27 Å
Ge ×4 at 0.1784 0.2500 0.3697; neighbours 1 Ge at 2.66 Å, 8 Ce at 3.11–3.29 Å
Volume 240.5 Å³ per formula unit, formation energy -187 kcal/mol